Crystal structures (calculated, ±0.05 eV per atom)

NaH3C4O5
Space group Pc (No. 7), 26 atoms in the conventional cell
Cell: a = 3.564 Å, b = 8.071 Å, c = 9.315 Å, β = 96.41 °
Na ×2 at 0.4501 0.8641 0.8617
H ×2 at 0.9183 0.9657 0.6365
H ×2 at 0.8810 0.7754 0.6331
H ×2 at 0.7385 0.5096 0.4798
C ×2 at 0.3206 0.4504 0.7777
C ×2 at 0.0787 0.4439 0.6449
C ×2 at 0.0907 0.2667 0.6370
C ×2 at 0.3334 0.2645 0.7798
O ×2 at 0.9037 0.8691 0.6982
O ×2 at 0.4690 0.5626 0.8572
O ×2 at 0.9117 0.5597 0.5631
O ×2 at 0.9597 0.1608 0.5481
O ×2 at 0.4804 0.1593 0.8613
Volume 133.1 Å³ per formula unit, formation energy -12.40 eV per formula unit

Sr6CaCu6Y2Ga3O21
Space group Cc (No. 9), 156 atoms in the conventional cell
Cell: a = 23.433 Å, b = 5.429 Å, c = 16.011 Å, β = 103.16 °
Sr ×4 at 0.0991 0.2648 0.2840
Sr ×4 at 0.0989 0.2650 0.6164
Sr ×4 at 0.1010 0.2623 0.9510
Sr ×4 at 0.4012 0.2348 0.3845
Sr ×4 at 0.4007 0.2355 0.7172
Sr ×4 at 0.3991 0.2377 0.0504
Ca ×4 at 0.2500 0.2500 0.9999
Y ×4 at 0.2499 0.2501 0.6650
Y ×4 at 0.2501 0.2499 0.3348
Ga ×4 at 0.0001 0.1788 0.0982
Ga ×4 at 0.0001 0.1790 0.7652
Ga ×4 at 0.4998 0.6791 0.4315
Cu ×4 at 0.1769 0.2503 0.4754
Cu ×4 at 0.1771 0.2493 0.8092
Cu ×4 at 0.1770 0.2489 0.1418
Cu ×4 at 0.3229 0.2508 0.1904
Cu ×4 at 0.3232 0.2496 0.5242
Cu ×4 at 0.3230 0.2509 0.8579
O ×4 at 0.1863 0.4940 0.5639
O ×4 at 0.1864 0.5032 0.8942
O ×4 at 0.1884 0.4984 0.2297
O ×4 at 0.3116 0.0014 0.2708
O ×4 at 0.3137 0.0061 0.6064
O ×4 at 0.3136 0.9969 0.9366
O ×4 at 0.0742 0.7102 0.2669
O ×4 at 0.0747 0.7127 0.6021
O ×4 at 0.0736 0.7059 0.9346
O ×4 at 0.4254 0.7875 0.3840
O ×4 at 0.4256 0.7893 0.7196
O ×4 at 0.4264 0.7944 0.0517
O ×4 at 0.1829 0.0071 0.3921
O ×4 at 0.1864 0.0007 0.7284
O ×4 at 0.1831 0.9935 0.0624
O ×4 at 0.3170 0.5063 0.1071
O ×4 at 0.3170 0.4926 0.4368
O ×4 at 0.3135 0.4995 0.7707
O ×4 at 0.0009 0.8645 0.3825
O ×4 at 0.4999 0.3652 0.7153
O ×4 at 0.4992 0.3646 0.0484
Volume 495.8 Å³ per formula unit, formation energy -92.99 eV per formula unit

MgSb3O7
Space group P1 (No. 1), 44 atoms in the conventional cell
Cell: a = 5.182 Å, b = 10.557 Å, c = 10.592 Å, α = 88.82 °, β = 82.14 °, γ = 89.64 °
Mg ×1 at 0.7840 0.7477 0.1404
Mg ×1 at 0.2002 0.2351 0.3512
Mg ×1 at 0.1685 0.2538 0.8084
Mg ×1 at 0.7386 0.7371 0.5901
Sb ×1 at 0.1727 0.0021 0.5914
Sb ×1 at 0.8575 0.0152 0.9100
Sb ×1 at 0.6790 0.4291 0.3743
Sb ×1 at 0.2633 0.5485 0.1296
Sb ×1 at 0.3606 0.7700 0.8765
Sb ×1 at 0.6972 0.2441 0.6446
Sb ×1 at 0.8033 0.2922 0.1046
Sb ×1 at 0.2517 0.6972 0.3952
Sb ×1 at 0.8245 0.5272 0.8844
Sb ×1 at 0.2269 0.4871 0.6119
Sb ×1 at 0.2620 0.0345 0.1016
Sb ×1 at 0.6618 0.9728 0.3794
O ×1 at 0.0482 0.1805 0.1871
O ×1 at 0.5346 0.8077 0.3095
O ×1 at 0.1600 0.5764 0.7682
O ×1 at 0.4675 0.3817 0.7082
O ×1 at 0.0754 0.9238 0.7765
O ×1 at 0.3829 0.1450 0.6690
O ×1 at 0.0038 0.4202 0.2016
O ×1 at 0.4527 0.5580 0.2840
O ×1 at 0.5691 0.2931 0.2646
O ×1 at 0.0418 0.8272 0.4829
O ×1 at 0.6752 0.7239 0.7721
O ×1 at 0.9688 0.3624 0.6845
O ×1 at 0.5247 0.9351 0.9268
O ×1 at 0.8337 0.1539 0.7806
O ×1 at 0.5245 0.4240 0.0559
O ×1 at 0.0609 0.6802 0.2478
O ×1 at 0.9997 0.5855 0.5118
O ×1 at 0.6448 0.1464 0.0334
O ×1 at 0.8356 0.2228 0.4728
O ×1 at 0.4916 0.6834 0.0472
O ×1 at 0.9974 0.3610 0.9493
O ×1 at 0.4699 0.6251 0.5249
O ×1 at 0.9448 0.9160 0.0608
O ×1 at 0.3384 0.0668 0.3931
O ×1 at 0.9981 0.6081 0.0239
O ×1 at 0.3263 0.3739 0.4694
O ×1 at 0.1571 0.1158 0.9454
O ×1 at 0.5211 0.9081 0.5552
Volume 143.5 Å³ per formula unit, formation energy -19.46 eV per formula unit

K4Mo3H4O17
Space group P-1 (No. 2), 56 atoms in the conventional cell
Cell: a = 8.295 Å, b = 8.350 Å, c = 12.134 Å, α = 104.65 °, β = 103.46 °, γ = 102.50 °
K ×2 at 0.3058 0.5713 0.4166
K ×2 at 0.5535 0.2299 0.9661
K ×2 at 0.9803 0.8333 0.0844
K ×2 at 0.2369 0.0707 0.4814
Mo ×2 at 0.4148 0.2331 0.2304
Mo ×2 at 0.8579 0.1954 0.2612
Mo ×2 at 0.8078 0.5834 0.2771
H ×2 at 0.3127 0.7998 0.2701
H ×2 at 0.4736 0.9482 0.3394
H ×2 at 0.2139 0.5113 0.1471
H ×2 at 0.1682 0.5667 0.0376
O ×2 at 0.8501 0.1776 0.0938
O ×2 at 0.7404 0.0219 0.1038
O ×2 at 0.7015 0.0566 0.3229
O ×2 at 0.8033 0.2260 0.4130
O ×2 at 0.8102 0.5264 0.1087
O ×2 at 0.6650 0.5935 0.1275
O ×2 at 0.6221 0.6230 0.3431
O ×2 at 0.7553 0.5812 0.4254
O ×2 at 0.6308 0.3027 0.2106
O ×2 at 0.9598 0.4430 0.3060
O ×2 at 0.0370 0.1299 0.2958
O ×2 at 0.9520 0.7837 0.3293
O ×2 at 0.2754 0.3321 0.1592
O ×2 at 0.3287 0.0104 0.1617
O ×2 at 0.4261 0.2820 0.3810
O ×2 at 0.3858 0.8630 0.3515
O ×2 at 0.1859 0.6082 0.1230
Volume 378.2 Å³ per formula unit, formation energy -43.85 eV per formula unit

TbNdCo4
Space group F-43m (No. 216), 24 atoms in the conventional cell
Cell: a = 7.235 Å
Tb ×4 at 0.5000 0.0000 0.0000
Nd ×4 at 0.7500 0.7500 0.7500
Co ×16 at 0.3747 0.8747 0.6253
Volume 94.7 Å³ per formula unit, formation energy -0.85 eV per formula unit
Same arrangement of atoms: LuNi4Sn, Be4NiAl, PrGdAl4, EuYAl4

Er11Cd45
Space group F-43m (No. 216), 448 atoms in the conventional cell
Cell: a = 21.304 Å
Er ×4 at 0.5000 0.5000 0.5000
Er ×48 at 0.4858 0.3255 0.6745
Er ×4 at 0.2500 0.2500 0.7500
Er ×16 at 0.0933 0.0933 0.9067
Er ×16 at 0.3395 0.8395 0.6605
Cd ×16 at 0.4164 0.4164 0.5836
Cd ×16 at 0.0875 0.5875 0.9125
Cd ×24 at 0.5000 0.0000 0.1568
Cd ×48 at 0.1095 0.2040 0.7960
Cd ×16 at 0.3360 0.3360 0.6640
Cd ×48 at 0.2372 0.0639 0.9361
Cd ×4 at 0.0000 0.0000 0.0000
Cd ×48 at 0.3594 0.9546 0.5454
Cd ×48 at 0.4873 0.8270 0.6730
Cd ×4 at 0.2500 0.7500 0.7500
Cd ×16 at 0.1705 0.6705 0.8295
Cd ×24 at 0.2500 0.7500 0.9099
Cd ×48 at 0.2348 0.0844 0.4156
Volume 1208.7 Å³ per formula unit, formation energy -14.18 eV per formula unit
Same arrangement of atoms: Dy11Cd45